Isostructural EP, E = B, Al, Ga, In and Tl, P6_3mc (No. 186) (calculated, ±1.2 kcal/mol per atom)

compound,a (Å),c (Å),volume per formula unit (Å³),E–P distance (Å),formation energy (kcal/mol)
BP,3.184,5.281,23.2,1.95,-23
AlP,3.850,6.324,40.6,2.36,-35
GaP,3.840,6.331,40.4,2.36,-24
InP,4.136,6.787,50.3,2.54,-15
TlP,4.203,6.901,52.8,2.58,9

* * *

Isostructural QP3O9, Q = Sc, Ti, V, Cr, Fe and Ni, Cc (No. 9) (±0.7 kcal/mol per atom)

| compound | a (Å) | b (Å) | c (Å) | β (°) | Q–O distance (Å) | formation energy from the elements (kcal/mol) |
| --- | --- | --- | --- | --- | --- | --- |
| ScP3O9 | 13.511 | 19.478 | 9.672 | 127.1 | 2.06 | -846 |
| TiP3O9 | 13.290 | 19.309 | 9.519 | 127.3 | 1.98 | -786 |
| VP3O9 | 13.157 | 19.046 | 9.411 | 127.2 | 1.96 | -750 |
| CrP3O9 | 13.004 | 18.903 | 9.315 | 127.0 | 1.93 | -735 |
| FeP3O9 | 13.112 | 19.032 | 9.393 | 127.0 | 1.96 | -698 |
| NiP3O9 | 12.707 | 18.655 | 9.086 | 125.7 | 1.84 | -630 |

* * *

Isostructural TPO4, T = Ti, V, Cr, Fe and Co, Cmcm (No. 63)

compound: TiPO4, VPO4, CrPO4, FePO4, CoPO4
a (Å): 5.266, 5.216, 5.152, 5.207, 5.226
b (Å): 7.867, 7.751, 7.737, 7.751, 7.652
c (Å): 6.407, 6.265, 6.111, 6.284, 6.296
volume per formula unit (Å³): 66.4, 63.3, 60.9, 63.4, 62.9
T–O distance (Å): 1.94, 1.92, 1.92, 1.91, 1.85
energy of formation (kcal/mol): -397, -361, -343, -307, -268

* * *

Isostructural ZPO6, Z = Al, In and Tl, Pbca (No. 61) (±3 kJ/mol per atom)

compound: AlPO6, InPO6, TlPO6
a (Å): 8.492, 8.727, 8.842
b (Å): 9.375, 9.742, 9.598
c (Å): 9.651, 10.241, 10.533
volume per formula unit (Å³): 96.0, 108.8, 111.7
Z–O distance (Å): 1.78, 2.05, 2.10
energy of formation (kJ/mol): −1216, −822, −538